# Relaxed crystal structure (computed, ±1.2 kcal/mol per atom)

Ba3In2H6P6O18
Space group R-3 (No. 148), 210 atoms in the conventional cell
Cell: a = 15.870 Å, c = 13.357 Å
Ba ×18 at 0.3436 0.4170 0.5829; neighbours 11 O at 2.72–3.39 Å
In ×9 at 0.6667 0.8333 0.3333; neighbours 6 O at 2.08–2.15 Å
In ×3 at 0.0000 0.0000 0.0000; neighbours 6 O at 2.10 Å
P ×18 at 0.2523 0.1979 0.4428; neighbours 1 H at 1.40 Å, 3 O at 1.50–1.55 Å
P ×18 at 0.8670 0.8510 0.8211; neighbours 1 H at 1.39 Å, 3 O at 1.51–1.54 Å
H ×18 at 0.1558 0.1268 0.4237; neighbours 1 P at 1.40 Å
H ×18 at 0.9022 0.9394 0.7711; neighbours 1 P at 1.39 Å
O ×18 at 0.3195 0.1722 0.3890; neighbours 1 P at 1.50 Å, 2 Ba at 2.72–2.79 Å
O ×18 at 0.2633 0.2073 0.5564; neighbours 1 P at 1.53 Å, 1 In at 2.13 Å, 1 Ba at 2.93 Å
O ×18 at 0.2656 0.2952 0.4019; neighbours 1 P at 1.55 Å, 1 In at 2.15 Å, 2 Ba at 2.89–2.95 Å
O ×18 at 0.8957 0.7910 0.7554; neighbours 1 P at 1.52 Å, 1 In at 2.08 Å, 1 Ba at 3.08 Å
O ×18 at 0.2604 0.5371 0.5843; neighbours 1 P at 1.54 Å, 1 In at 2.10 Å, 2 Ba at 2.81–3.36 Å
O ×18 at 0.0945 0.4804 0.5098; neighbours 1 P at 1.51 Å, 3 Ba at 2.75–3.39 Å
Volume 485.6 Å³ per formula unit, formation energy -1822 kcal/mol